## Crystal structure (computed, machine-learned potential, ±0.03 eV/atom)

LaCrTeO6
Space group P1 (No. 1), 9 atoms in the conventional cell
Cell: a = 5.398 Å, b = 5.404 Å, c = 5.409 Å, α = 119.94 °, β = 90.43 °, γ = 119.39 °
La ×1 at 0.7450 0.9841 0.7409
Cr ×1 at 0.9981 0.4879 0.4898
Te ×1 at 0.4992 0.4885 0.9902
O ×1 at 0.1886 0.4273 0.7490
O ×1 at 0.7033 0.4796 0.7041
O ×1 at 0.2976 0.5066 0.2786
O ×1 at 0.7181 0.9787 0.1956
O ×1 at 0.2829 0.9986 0.7800
O ×1 at 0.8074 0.5471 0.2302
Volume 112.3 Å³ per formula unit, formation energy -2.173 eV/atom